Crystal structures of BaMgBi2O5 (calculated, ±7 meV/atom)

1) P1, 171.6 Å³ per formula unit, relative energy 49 meV/atom; a = 5.341 Å, b = 5.615 Å, c = 5.807 Å, α = 99.1 °, β = 91.4 °, γ = 93.3 °
   Ba: 7 O at 2.57–3.34 Å
   Mg: 4 O at 1.92–1.98 Å
   Bi: 3 to 4 O at 2.02–2.40 Å
   O: 1 to 2 Bi at 2.02–2.40 Å, 1 to 2 Ba at 2.57–3.34 Å, 0 to 1 Mg at 1.92–1.98 Å
2) Cm, 137.1 Å³ per formula unit, relative energy 0 meV/atom; a = 12.093 Å, b = 5.768 Å, c = 3.974 Å, β = 98.6 °
   Ba: 10 O at 2.78–3.30 Å
   Mg: 6 O at 1.99–2.25 Å
   Bi: 4 to 5 O at 2.12–2.68 Å
   O: 1 to 2 Mg at 1.99–2.25 Å, 1 to 2 Bi at 2.12–2.68 Å, 2 Ba at 2.78–3.30 Å

* * *

Crystal structures of BaMgC2O6 (±6 kJ/mol)

1) R-3c, 120.1 Å³ per formula unit, energy above the lowest 0.0 kJ/mol; a = 4.999 Å, c = 33.285 Å
   Ba (0.000, 0.000, 0.750): 12 O at 2.77–3.11 Å
   Mg (0.000, 0.000, 0.000): 6 O at 2.05 Å
   C (0.333, 0.667, 0.797): 3 O at 1.28 Å
   O (0.292, 0.186, 0.871): 1 C at 1.28 Å, 1 Mg at 2.05 Å, 2 Ba at 2.77–3.11 Å

2) R-3m, 119.2 Å³ per formula unit, energy above the lowest 1.7 kJ/mol; a = 5.008 Å, c = 16.469 Å
   Ba (0.667, 0.333, 0.333): 12 O at 2.92 Å
   Mg (0.333, 0.667, 0.167): 6 O at 2.04 Å
   C (0.000, 0.000, 0.241): 3 O at 1.28 Å
   O (0.147, 0.853, 0.243): 1 C at 1.28 Å, 1 Mg at 2.04 Å, 2 Ba at 2.92 Å